Crystal structures (calculated, machine-learned potential, ±0.03 eV per atom)

VN3Br5
Space group Pnma (No. 62), 36 atoms in the conventional cell
Cell: a = 11.013 Å, b = 11.341 Å, c = 7.407 Å
V ×4 at 0.0953 0.2500 0.2459
Br ×8 at 0.1066 0.4852 0.2610
Br ×4 at 0.0604 0.2500 0.5760
Br ×4 at 0.3162 0.2500 0.4687
Br ×4 at 0.2375 0.2500 0.9968
N ×8 at 0.2317 0.4986 0.7230
N ×4 at 0.9592 0.2500 0.1522
Volume 231.3 Å³ per formula unit, formation energy 6.68 eV per formula unit

Ag8GeTe6
Space group Cm (No. 8), 30 atoms in the conventional cell
Cell: a = 14.166 Å, b = 8.126 Å, c = 7.935 Å, β = 123.90 °
Ag ×4 at 0.4042 0.8178 0.9252
Ag ×2 at 0.2454 0.5000 0.7836
Ag ×4 at 0.1208 0.1738 0.0019
Ag ×2 at 0.4120 0.5000 0.6788
Ag ×4 at 0.2014 0.2155 0.5046
Ge ×2 at 0.4394 0.0000 0.4736
Te ×2 at 0.9756 0.0000 0.0886
Te ×2 at 0.2041 0.0000 0.7716
Te ×2 at 0.0708 0.5000 0.3476
Te ×2 at 0.0721 0.5000 0.8611
Te ×4 at 0.3317 0.7294 0.3518
Volume 379.1 Å³ per formula unit, formation energy -1.45 eV per formula unit